## Polymorphs of HoIO (computed, from a machine-learned potential, ±1.9 kJ/mol)

a) P4/nmm, 69.2 Å³ per formula unit, energy above the lowest 0.0 kJ/mol
   Ho: 4 O at 2.23 Å, 5 I at 3.32–4.03 Å
   I: 5 Ho at 3.32–4.03 Å
   O: 4 Ho at 2.23 Å

b) R-3m, 68.9 Å³ per formula unit, energy above the lowest 22.6 kJ/mol
   Ho: 4 O at 2.24–2.31 Å, 3 I at 3.10 Å
   I: 3 Ho at 3.10 Å
   O: 4 Ho at 2.24–2.31 Å

* * *

## Lowest-energy products of mixtures of solids, 0 K

HoI3 + PdI2: no products of lower energy found
NdN + Pr: no products of lower energy found

* * *

## Crystal structures (±0.07 eV/atom)

### HoIO9
Space group P2_1/c (No. 14), 44 atoms in the conventional cell
Cell: a = 6.180 Å, b = 9.840 Å, c = 11.244 Å, β = 121.57 °
Ho ×4 at 0.6918 0.9050 0.4422; neighbours 8 O at 2.26–3.19 Å
I ×4 at 0.4141 0.7334 0.1618; neighbours 6 O at 1.83–2.15 Å
O ×4 at 0.5441 0.6038 0.0895; neighbours 1 I at 1.90 Å, 2 Ho at 2.27–2.35 Å
O ×4 at 0.5713 0.5906 0.3312; neighbours 1 O at 1.29 Å, 1 I at 2.15 Å, 1 Ho at 3.19 Å
O ×4 at 0.7182 0.8221 0.2628; neighbours 1 I at 1.83 Å, 1 Ho at 2.26 Å
O ×4 at 0.0475 0.8681 0.8483; neighbours 1 O at 1.18 Å
O ×4 at 0.3009 0.1531 0.0503; neighbours 1 O at 1.29 Å, 1 Ho at 2.48 Å
O ×4 at 0.8714 0.1151 0.4242; neighbours 1 I at 1.90 Å, 2 Ho at 2.31–2.40 Å
O ×4 at 0.6951 0.3236 0.2372; neighbours 1 I at 1.83 Å, 1 Ho at 2.32 Å
O ×4 at 0.6727 0.3593 0.4793; neighbours 1 I at 1.86 Å
O ×4 at 0.9388 0.4755 0.6946; neighbours 1 O at 1.18 Å
Volume 145.6 Å³ per formula unit, formation energy -0.751 eV/atom

---

### Th2FeSi3
Space group Imm2 (No. 44), 12 atoms in the conventional cell
Cell: a = 3.996 Å, b = 4.198 Å, c = 14.099 Å
Th ×2 at 0.5000 0.5000 0.2475; neighbours 8 Si at 3.05–3.15 Å, 4 Fe at 3.16 Å, 8 Th at 4.00–4.20 Å
Th ×2 at 0.5000 0.0000 0.4983; neighbours 2 Fe at 3.02 Å, 10 Si at 3.12–3.26 Å, 8 Th at 4.00–4.20 Å
Fe ×2 at 0.0000 0.0000 0.3372; neighbours 3 Si at 2.29–2.34 Å, 6 Th at 3.02–3.16 Å
Si ×2 at 0.0000 0.5000 0.4107; neighbours 2 Fe at 2.34 Å, 1 Si at 2.40 Å, 6 Th at 3.05–3.15 Å
Si ×2 at 0.0000 0.0000 0.1750; neighbours 1 Fe at 2.29 Å, 2 Si at 2.40 Å, 6 Th at 3.07–3.26 Å
Si ×2 at 0.5000 0.0000 0.0812; neighbours 3 Si at 2.40 Å, 6 Th at 3.12–3.15 Å
Volume 118.3 Å³ per formula unit, formation energy -0.689 eV/atom

* * *

## Lowest-energy products of mixtures of solids, 0 K

HoI3 + AgI: no products of lower energy found
5 OsO2 + 6 Sm2O3 → Os + 4 Sm3OsO7   -369 ± 80 kJ/mol
CeCl3 + BaCl2: no products of lower energy found
SmBr3 + TlBr3: no products of lower energy found
GdCl3 + Sn: no products of lower energy found
CO2 + 2 Ba → C + 2 BaO   -679 ± 10 kJ/mol
LiI + TiI4: no products of lower energy found
3 GeSe + 3 Yb2Se3 → Ge + 2 GeSe2 + 2 Yb3Se4   -8 ± 80 kJ/mol

* * *

HoI3 + BI3: no products of lower energy found

P2O5 + Pr2O3 ⟶ 2 PrPO4
Formation energies (eV): P2O5 -15.77; Pr2O3 -18.63; PrPO4 -20.26.
ΔE = 2×(-20.26) − 1×(-15.77) − 1×(-18.63) = -6.12 ± 0.2 eV

* * *

2 HoI3 + 3 Tm → 2 Ho + 3 TmI2
Formation energies (eV): HoI3 -6.020; Tm 0.000; Ho 0.000; TmI2 -4.832.
ΔE = 2×(0.000) + 3×(-4.832) − 2×(-6.020) − 3×(0.000) ≈ -2.46 ± 0.2 eV

3 MnO2 + 2 Cr → 2 MnO + MnCr2O4
Formation energies (eV): MnO2 -5.496; Cr 0.000; MnO -4.084; MnCr2O4 -16.389.
ΔE = 2×(-4.084) + 1×(-16.389) − 3×(-5.496) − 2×(0.000) ≈ -8.07 ± 0.2 eV

BiCl3 + NbCl5: no products of lower energy found

DyF3 + YF3: no products of lower energy found

3 Al2O3 + 6 Tb → 2 TbAl2 + Tb2O3 + 2 TbAlO3
Formation energies (eV): Al2O3 -17.463; Tb 0.000; TbAl2 -1.734; Tb2O3 -19.273; TbAlO3 -18.695.
ΔE = 2×(-1.734) + 1×(-19.273) + 2×(-18.695) − 3×(-17.463) − 6×(0.000) ≈ -7.74 ± 0.4 eV

RuF3 + La → Ru + LaF3
Formation energies (eV): RuF3 -6.59; La 0.00; Ru 0.00; LaF3 -17.87.
ΔE = 1×(0.00) + 1×(-17.87) − 1×(-6.59) − 1×(0.00) = -11.28 ± 0.1 eV

Tb2S3 + Ga2S3: no products of lower energy found

TaI5 + CaI2: no products of lower energy found

Li2Te + Tb2Te3: no products of lower energy found

PbF2 + 2 Rb → Pb + 2 RbF
Formation energies (eV): PbF2 -6.965; Rb 0.000; Pb 0.000; RbF -5.779.
ΔE = 1×(0.000) + 2×(-5.779) − 1×(-6.965) − 2×(0.000) ≈ -4.59 ± 0.1 eV

* * *

## Polymorphs of Ho5In3 (±5 kJ/mol)

1) I4/mcm, 216.3 Å³ per formula unit, energy above the lowest 0.0 kJ/mol
   Ho: 6 In at 3.17–3.43 Å, 9 Ho at 3.39–4.00 Å
   Ho: 10 Ho at 2.97–3.82 Å, 4 In at 3.13 Å
   In: 10 Ho at 3.13–3.43 Å
   In: 2 In at 2.97 Å, 8 Ho at 3.20 Å

2) P6_3/mcm, 223.0 Å³ per formula unit, energy above the lowest 19.0 kJ/mol
   Ho: 6 In at 3.17 Å, 8 Ho at 3.21–3.84 Å
   Ho: 5 In at 3.12–3.52 Å, 10 Ho at 3.71–3.86 Å
   In: 9 Ho at 3.12–3.52 Å

* * *

## Crystal structures (±5 kJ/mol per atom)

HoInO3
Space group Pnma (No. 62), 20 atoms in the conventional cell
Cell: a = 5.783 Å, b = 8.059 Å, c = 5.452 Å
Ho ×4 at 0.4334 0.7500 0.5240; neighbours 8 O at 2.22–2.95 Å
In ×4 at 0.0000 0.0000 0.5000; neighbours 6 O at 2.12–2.20 Å
O ×4 at 0.9315 0.2500 0.6432; neighbours 2 In at 2.20 Å, 2 Ho at 2.22–2.30 Å
O ×8 at 0.6914 0.5747 0.6872; neighbours 2 In at 2.12–2.14 Å, 3 Ho at 2.24–2.95 Å
Volume 63.5 Å³ per formula unit, formation energy -1399 kJ/mol

Ho2OsIn
Space group Fm-3m (No. 225), 16 atoms in the conventional cell
Cell: a = 7.030 Å
Ho ×8 at 0.2500 0.7500 0.7500; neighbours 4 In at 3.04 Å, 4 Os at 3.04 Å, 6 Ho at 3.51 Å
In ×4 at 0.0000 0.0000 0.5000; neighbours 8 Ho at 3.04 Å, 6 Os at 3.51 Å
Os ×4 at 0.0000 0.0000 0.0000; neighbours 8 Ho at 3.04 Å, 6 In at 3.51 Å
Volume 86.9 Å³ per formula unit, formation energy -124 kJ/mol

Ho2Pd2In
Space group P4/mbm (No. 127), 10 atoms in the conventional cell
Cell: a = 7.612 Å, c = 3.642 Å
Ho ×4 at 0.3285 0.8285 0.5000; neighbours 6 Pd at 2.81–2.94 Å, 4 In at 3.36 Å, 7 Ho at 3.64–3.99 Å
In ×2 at 0.5000 0.5000 0.0000; neighbours 4 Pd at 2.99 Å, 8 Ho at 3.36 Å
Pd ×4 at 0.6293 0.8707 0.0000; neighbours 1 Pd at 2.78 Å, 6 Ho at 2.81–2.94 Å, 2 In at 2.99 Å
Volume 105.5 Å³ per formula unit, formation energy -461 kJ/mol

* * *

## Polymorphs of Ho2Ni2In (±0.8 kcal/mol)

1) P4/mbm, 96.5 Å³ per formula unit, energy above the lowest 1.4 kcal/mol
   Ho: 6 Ni at 2.78–2.84 Å, 4 In at 3.25 Å, 7 Ho at 3.60–3.83 Å
   In: 4 Ni at 2.91 Å, 8 Ho at 3.25 Å
   Ni: 1 Ni at 2.51 Å, 6 Ho at 2.78–2.84 Å, 2 In at 2.91 Å
2) Cmmm, 98.6 Å³ per formula unit, energy above the lowest 0.0 kcal/mol
   Ho: 6 Ni at 2.79–2.93 Å, 4 In at 3.28 Å, 7 Ho at 3.60–3.92 Å
   In: 2 Ni at 2.76 Å, 8 Ho at 3.28 Å
   Ni: 2 Ni at 2.45 Å, 1 In at 2.76 Å, 6 Ho at 2.79–2.93 Å

* * *

## EHoIn2 (Fm-3m), E = La, Pr, Nd, Pm, Tb, Dy and Lu (±0.05 eV/atom)

compound: LaHoIn2, PrHoIn2, NdHoIn2, PmHoIn2, TbHoIn2, DyHoIn2, LuHoIn2
a (Å): 7.630, 7.539, 7.517, 7.497, 7.429, 7.413, 7.352
volume per formula unit (Å³): 111.1, 107.1, 106.2, 105.3, 102.5, 101.9, 99.3
E–In distance (Å): 3.30, 3.26, 3.25, 3.25, 3.22, 3.21, 3.18
energy of formation (eV/atom): -0.581, -0.605, -0.605, -0.602, -0.593, -0.593, -0.541